## Polymorphs of Sr2PrSbO6 (computed, machine-learned potential, ±7 meV/atom)

a) Pn-3, 147.5 Å³ per formula unit, energy above the lowest 0 meV/atom
   Sr: 12 O at 2.96 Å
   Sr: 8 O at 2.53–3.04 Å
   Pr: 6 O at 2.31 Å
   Sb: 6 O at 1.98 Å
   O: 1 Sb at 1.98 Å, 1 Pr at 2.31 Å, 3 Sr at 2.53–3.04 Å

b) Fm-3m, 150.8 Å³ per formula unit, energy above the lowest 57 meV/atom
   Sr: 12 O at 2.99 Å
   Pr: 6 O at 2.26 Å
   Sb: 6 O at 1.96 Å
   O: 1 Sb at 1.96 Å, 1 Pr at 2.26 Å, 4 Sr at 2.99 Å

## Polymorphs of Sr2RhO4 (±5 kJ/mol)

1) I4/mmm, 93.9 Å³ per formula unit, relative energy 8.4 kJ/mol
   Sr: 9 O at 2.43–2.74 Å
   Rh: 6 O at 1.93–2.04 Å
   O: 1 Rh at 2.04 Å, 5 Sr at 2.43–2.74 Å
   O: 2 Rh at 1.93 Å, 4 Sr at 2.66 Å

2) I4_1/acd, 94.2 Å³ per formula unit, relative energy 0.0 kJ/mol
   Sr: 9 O at 2.45–2.99 Å
   Rh: 6 O at 1.95–2.05 Å
   O: 2 Rh at 1.95 Å, 4 Sr at 2.45–2.99 Å
   O: 1 Rh at 2.05 Å, 5 Sr at 2.47–2.71 Å

## Polymorphs of Sr2SiO4

A) P2_1/c, 96.4 Å³ per formula unit, relative energy 0.0 kJ/mol
   Sr: 8 O at 2.51–2.75 Å
   Sr: 10 O at 2.39–3.36 Å
   Si: 4 O at 1.61–1.65 Å
   O: 1 Si at 1.63 Å, 5 Sr at 2.51–3.24 Å
   O: 1 Si at 1.64 Å, 5 Sr at 2.52–3.36 Å
   O: 1 Si at 1.65 Å, 5 Sr at 2.54–3.12 Å
   O: 1 Si at 1.61 Å, 3 Sr at 2.39–2.75 Å

B) Pnma, 95.7 Å³ per formula unit, relative energy 4.4 kJ/mol
   Sr: 9 O at 2.50–3.03 Å
   Sr: 10 O at 2.38–3.12 Å
   Si: 4 O at 1.61–1.64 Å
   O: 1 Si at 1.62 Å, 5 Sr at 2.50–3.12 Å
   O: 1 Si at 1.64 Å, 5 Sr at 2.55–2.80 Å
   O: 1 Si at 1.61 Å, 4 Sr at 2.38–3.03 Å

## Polymorphs of Sr2SmWO6 (±7 meV/atom)

1) Fm-3m, 146.1 Å³ per formula unit, energy above the lowest 78 meV/atom
   Sr: 12 O at 2.96 Å
   Sm: 6 O at 2.23 Å
   W: 6 O at 1.95 Å
   O: 1 W at 1.95 Å, 1 Sm at 2.23 Å, 4 Sr at 2.96 Å
2) P2_1/c, 141.6 Å³ per formula unit, energy above the lowest 0 meV/atom
   Sr: 9 O at 2.50–3.36 Å
   Sm: 6 O at 2.26–2.34 Å
   W: 6 O at 1.93–2.00 Å
   O: 1 W at 2.00 Å, 1 Sm at 2.26 Å, 3 Sr at 2.51–2.86 Å
   O: 1 W at 1.93 Å, 1 Sm at 2.34 Å, 3 Sr at 2.54–2.92 Å
   O: 1 W at 2.00 Å, 1 Sm at 2.27 Å, 3 Sr at 2.50–3.36 Å

## Polymorphs of Sr2SnH8O8 (±12 kJ/mol)

a) P2_1/c, 189.9 Å³ per formula unit, energy above the lowest 68.3 kJ/mol
   Sr: 8 O at 2.59–2.83 Å
   Sn: 6 O at 2.02–2.07 Å
   H: 1 O at 0.97–0.99 Å
   O: 1 H at 0.97–0.99 Å, 0 to 1 Sn at 2.02–2.07 Å, 2 Sr at 2.59–2.83 Å

b) P2_1/c, 183.6 Å³ per formula unit, energy above the lowest 0.0 kJ/mol
   Sr: 8 O at 2.48–2.74 Å
   Sn: 6 O at 2.04–2.06 Å
   H: 1 O at 0.96–0.99 Å
   O: 1 H at 0.96–0.99 Å, 0 to 1 Sn at 2.04–2.06 Å, 2 Sr at 2.48–2.74 Å

## Polymorphs of Sr2Ta2O7 (±7 kJ/mol)

a) Cmc2_1, 151.6 Å³ per formula unit, relative energy 0.0 kJ/mol
   Sr: 7 to 12 O at 2.46–3.15 Å
   Ta: 6 O at 1.84–2.19 Å
   O: 1 to 2 Ta at 1.84–2.19 Å, 2 to 4 Sr at 2.46–3.15 Å
b) Cmcm, 152.2 Å³ per formula unit, relative energy 0.5 kJ/mol
   Sr: 8 to 12 O at 2.47–3.33 Å
   Ta: 6 O at 1.86–2.15 Å
   O: 1 to 2 Ta at 1.86–2.15 Å, 2 to 4 Sr at 2.47–3.33 Å